## Relaxed crystal structures (computed, from a machine-learned potential, ±1.2 kcal/mol per atom)

### Mg3Hg
Space group P6_3/mmc (No. 194), 8 atoms in the conventional cell
Cell: a = 6.202 Å, c = 4.918 Å
Mg ×6 at 0.3396 0.1698 0.7500
Hg ×2 at 0.3333 0.6667 0.7500
Volume 81.9 Å³ per formula unit, formation energy -17 kcal/mol
Same arrangement of atoms: Sr3Dy, Tc3Si, Zr3Sn, Dy3Lu

### MgHg2
Space group Cmcm (No. 63), 12 atoms in the conventional cell
Cell: a = 3.391 Å, b = 14.922 Å, c = 4.904 Å
Mg ×4 at 0.0000 0.8909 0.7500
Hg ×4 at 0.5000 0.7255 0.7500
Hg ×4 at 0.0000 0.5555 0.7500
Volume 62.0 Å³ per formula unit, formation energy -13 kcal/mol

### Mg5Hg
Space group Cm (No. 8), 12 atoms in the conventional cell
Cell: a = 11.416 Å, b = 3.247 Å, c = 7.289 Å, β = 105.52 °
Mg ×2 at 0.7179 0.0000 0.9432
Mg ×2 at 0.8344 0.5000 0.6715
Mg ×2 at 0.5474 0.5000 0.5908
Mg ×2 at 0.6784 0.0000 0.3355
Mg ×2 at 0.9967 0.0000 0.0154
Hg ×2 at 0.8891 0.5000 0.2769
Volume 130.2 Å³ per formula unit, formation energy -12 kcal/mol

### Mg149Hg
Space group P-6m2 (No. 187), 150 atoms in the conventional cell
Cell: a = 15.871 Å, c = 15.559 Å
Mg ×6 at 0.1366 0.6679 0.0000
Mg ×3 at 0.7325 0.8662 0.0000
Mg ×3 at 0.9333 0.8667 0.0000
Mg ×3 at 0.5325 0.0650 0.0000
Mg ×6 at 0.7331 0.0664 0.0000
Mg ×3 at 0.5332 0.2666 0.0000
Mg ×6 at 0.3991 0.7982 0.1645
Mg ×12 at 0.3996 0.9988 0.1660
Mg ×6 at 0.5998 0.1996 0.1663
Mg ×6 at 0.4000 0.2000 0.1664
Mg ×12 at 0.8002 0.8001 0.1666
Mg ×2 at 0.0000 0.0000 0.1666
Mg ×6 at 0.1996 0.8004 0.1671
Mg ×2 at 0.3333 0.6667 0.3322
Mg ×6 at 0.5332 0.0665 0.3329
Mg ×12 at 0.7332 0.6666 0.3331
Mg ×12 at 0.5330 0.6665 0.3330
Mg ×6 at 0.9333 0.8666 0.3333
Mg ×6 at 0.7333 0.2667 0.3331
Mg ×6 at 0.1334 0.8666 0.3334
Mg ×3 at 0.3999 0.7999 0.5000
Mg ×3 at 0.5999 0.8000 0.5000
Mg ×6 at 0.7999 0.7999 0.5000
Mg ×6 at 0.6000 0.9999 0.5000
Mg ×1 at 0.0000 0.0000 0.5000
Mg ×3 at 0.6000 0.1999 0.5000
Mg ×3 at 0.4000 0.2000 0.5000
Hg ×1 at 0.3333 0.6667 0.0000
Volume 3394.1 Å³ per formula unit, formation energy -13 kcal/mol
Same arrangement of atoms: Mg149Fe, Mg149Sn, Mg149Er, CaMg149

### MgHg2
Space group I4/mmm (No. 139), 6 atoms in the conventional cell
Cell: a = 3.783 Å, c = 8.660 Å
Mg ×2 at 0.5000 0.5000 0.5000
Hg ×4 at 0.5000 0.5000 0.1664
Volume 62.0 Å³ per formula unit, formation energy -15 kcal/mol

### MgHg22N6
Space group P-1 (No. 2), 29 atoms in the conventional cell
Cell: a = 8.839 Å, b = 8.927 Å, c = 9.159 Å, α = 75.03 °, β = 79.76 °, γ = 61.00 °
Mg ×1 at 0.0000 0.0000 0.0000
Hg ×2 at 0.7762 0.7335 0.2746
Hg ×2 at 0.5553 0.5069 0.8035
Hg ×2 at 0.8025 0.7176 0.9261
Hg ×2 at 0.3807 0.9792 0.4002
Hg ×2 at 0.9559 0.1876 0.3741
Hg ×2 at 0.8857 0.1929 0.6653
Hg ×2 at 0.4147 0.9036 0.0503
Hg ×2 at 0.3347 0.8401 0.7564
Hg ×2 at 0.8107 0.4073 0.0263
Hg ×2 at 0.6185 0.5472 0.4229
Hg ×2 at 0.8575 0.5919 0.6248
N ×2 at 0.8646 0.9200 0.1965
N ×2 at 0.2650 0.7626 0.1152
N ×2 at 0.0236 0.1617 0.1409
Volume 609.4 Å³ per formula unit, formation energy 306 kcal/mol